## Lowest-energy products of mixtures of solids, 0 K (computed)

3 ReSe2 + 4 La ⟶ 3 Re + 2 La2Se3
Formation energies (kJ/mol): ReSe2 -129.6; La 0.0; Re 0.0; La2Se3 -1111.0.
ΔE = 3×(0.0) + 2×(-1111.0) − 3×(-129.6) − 4×(0.0) ≈ -1833 ± 50 kJ/mol

LaF3 + GeF4: no products of lower energy found

Tb2Te3 + Ir: no products of lower energy found

3 ThCl4 + 4 Nd ⟶ 3 Th + 4 NdCl3
Formation energies (kJ/mol): ThCl4 -1201.4; Nd 0.0; Th 0.0; NdCl3 -1037.6.
ΔE = 3×(0.0) + 4×(-1037.6) − 3×(-1201.4) − 4×(0.0) ≈ -546 ± 40 kJ/mol

MnTe + PdTe2: no products of lower energy found

GdBr3 + Cu: no products of lower energy found

---

NiCl2 + V ⟶ Ni + VCl2   -1.58 ± 0.08 eV
Hg2Cl2 + LuCl3: no products of lower energy found

---

Eu2O3 + In2O3 ⟶ 2 EuInO3   -6 ± 16 kJ/mol
PuTe2 + Bi: no products of lower energy found
10 LuF3 + 3 Rb ⟶ Lu + 3 RbLu3F10   -219 ± 80 kJ/mol
15 TiO2 + 5 Bi2O3 ⟶ 3 Bi2Ti4O11 + Bi4Ti3O12   -219 ± 60 kJ/mol
PdF4 + MgF2 ⟶ MgPdF6   -46 ± 6 kJ/mol
2 RbF + CuF2 ⟶ Rb2CuF4   -67 ± 5 kJ/mol
Ac2O3 + Tm2O3: no products of lower energy found
3 NiF2 + 2 Sc ⟶ 3 Ni + 2 ScF3   -1325 ± 20 kJ/mol